Relaxed crystal structures (calculated, ±0.05 eV per atom)

### CuCl3
Space group P-1 (No. 2), 16 atoms in the conventional cell
Cell: a = 3.029 Å, b = 10.430 Å, c = 12.299 Å, α = 73.19 °, β = 84.32 °, γ = 87.94 °
Cu ×2; neighbours 5 Cl at 2.22–2.61 Å
Cu ×2; neighbours 5 Cl at 2.22–2.61 Å
Cl ×2; neighbours 2 Cu at 2.23 Å
Cl ×2; neighbours 1 Cu at 2.61 Å
Cl ×2; neighbours 2 Cu at 2.23 Å
Cl ×2; neighbours 2 Cu at 2.22 Å
Cl ×2; neighbours 1 Cu at 2.61 Å
Cl ×2; neighbours 2 Cu at 2.22 Å
Volume 92.5 Å³ per formula unit, formation energy -1.24 eV per formula unit

---

### Dy4Ni2InGe4
Space group C2/m (No. 12), 22 atoms in the conventional cell
Cell: a = 15.321 Å, b = 4.200 Å, c = 7.002 Å, β = 108.74 °
Dy ×4; neighbours 5 Ge at 2.89–3.02 Å, 3 Ni at 2.99–3.34 Å, 2 In at 3.30 Å, 7 Dy at 3.46–4.20 Å
Dy ×4; neighbours 7 Ge at 2.95–3.31 Å, 3 Ni at 2.99 Å, 2 In at 3.36 Å, 6 Dy at 3.59–4.20 Å
In ×2; neighbours 4 Ge at 2.86–3.07 Å, 8 Dy at 3.30–3.36 Å
Ni ×4; neighbours 4 Ge at 2.39–2.53 Å, 6 Dy at 2.99–3.34 Å
Ge ×4; neighbours 1 Ni at 2.39 Å, 1 Ge at 2.51 Å, 1 In at 2.86 Å, 6 Dy at 2.89–3.12 Å
Ge ×4; neighbours 3 Ni at 2.41–2.53 Å, 6 Dy at 2.97–3.31 Å, 1 In at 3.07 Å
Volume 213.3 Å³ per formula unit, formation energy -9.78 eV per formula unit

---

### Cs2LiNdI6
Space group Fm-3m (No. 225), 40 atoms in the conventional cell
Cell: a = 11.914 Å
Cs ×8; neighbours 12 I at 4.21 Å
Li ×4; neighbours 6 I at 2.91 Å
Nd ×4; neighbours 6 I at 3.05 Å
I ×24; neighbours 1 Li at 2.91 Å, 1 Nd at 3.05 Å, 4 Cs at 4.21 Å
Volume 422.8 Å³ per formula unit, formation energy -16.76 eV per formula unit
Same arrangement of atoms: Rb2KAsI6, Rb2InAsI6, Ba2MgUO6, Ca2GaNbO6